## Crystal structure (computed, ±0.03 eV per atom)

### Li6Fe5NbO12
Space group Cm (No. 8), 48 atoms in the conventional cell
Cell: a = 5.071 Å, b = 8.814 Å, c = 10.106 Å, β = 99.73 °
Li ×4; neighbours 6 O at 2.08–2.22 Å
Li ×4; neighbours 6 O at 2.09–2.27 Å
Li ×2; neighbours 6 O at 2.11–2.25 Å
Li ×2; neighbours 6 O at 2.07–2.25 Å
Nb ×2; neighbours 6 O at 1.97–2.09 Å, 2 Fe at 2.75 Å
Fe ×4; neighbours 6 O at 2.03–2.15 Å, 1 Nb at 2.75 Å
Fe ×2; neighbours 6 O at 2.01–2.05 Å
Fe ×4; neighbours 6 O at 2.02–2.04 Å
O ×4; neighbours 1 Nb at 2.02 Å, 2 Fe at 2.04–2.15 Å, 3 Li at 2.12–2.20 Å
O ×4; neighbours 1 Nb at 1.97 Å, 3 Li at 2.09–2.11 Å, 2 Fe at 2.10–2.15 Å
O ×4; neighbours 3 Fe at 2.03 Å, 3 Li at 2.14–2.21 Å
O ×2; neighbours 3 Fe at 2.02–2.04 Å, 3 Li at 2.16–2.27 Å
O ×4; neighbours 3 Fe at 2.03–2.05 Å, 3 Li at 2.15–2.21 Å
O ×2; neighbours 1 Nb at 1.97 Å, 3 Li at 2.07–2.08 Å, 2 Fe at 2.11 Å
O ×2; neighbours 2 Fe at 2.03 Å, 1 Nb at 2.09 Å, 3 Li at 2.15–2.25 Å
O ×2; neighbours 3 Fe at 2.01–2.04 Å, 3 Li at 2.22–2.25 Å
Volume 222.6 Å³ per formula unit, formation energy −48.92 eV per formula unit